## Crystal structures of Lu (computed, machine-learned potential, ±7 meV/atom)

A) R-3m, 29.2 Å³ per formula unit, relative energy 17 meV/atom; a = 3.489 Å, c = 24.936 Å
   Lu (0.000, 0.000, 0.000): 12 Lu at 3.44–3.49 Å
   Lu (0.000, 0.000, 0.778): 12 Lu at 3.41–3.49 Å
B) Im-3m, 29.8 Å³ per formula unit, relative energy 131 meV/atom; a = 3.904 Å
   Lu (0.000, 0.000, 0.000): 14 Lu at 3.38–3.90 Å
C) P6_3/mmc, 29.3 Å³ per formula unit, relative energy 0 meV/atom; a = 3.509 Å, c = 5.494 Å
   Lu (0.333, 0.667, 0.250): 12 Lu at 3.41–3.51 Å

## Crystal structures of Lu2Au2In (±0.8 kcal/mol)

a) P4_2/mnm, 107.4 Å³ per formula unit, energy above the lowest 0.0 kcal/mol
   Lu: 6 Au at 2.84–2.97 Å, 4 In at 3.42 Å, 7 Lu at 3.42–4.22 Å
   Lu: 6 Au at 2.86–2.92 Å, 4 In at 3.36 Å, 7 Lu at 3.63–4.22 Å
   In: 4 Au at 3.03 Å, 8 Lu at 3.36–3.42 Å
   Au: 2 Au at 2.82–3.28 Å, 6 Lu at 2.84–2.97 Å, 2 In at 3.03 Å

b) P4/mbm, 107.8 Å³ per formula unit, energy above the lowest 0.1 kcal/mol
   Lu: 6 Au at 2.86–2.94 Å, 4 In at 3.39 Å, 7 Lu at 3.65–4.05 Å
   In: 4 Au at 3.02 Å, 8 Lu at 3.39 Å
   Au: 1 Au at 2.82 Å, 6 Lu at 2.86–2.94 Å, 2 In at 3.02 Å

## Crystal structures of Lu2C3N6 (±1.7 kcal/mol)

a) R32, 166.6 Å³ per formula unit, relative energy 11.8 kcal/mol; a = 6.227 Å, c = 14.888 Å
   Lu (0.667, 0.333, 0.160): 6 N at 2.27–2.33 Å
   C (0.715, 0.715, 0.000): 2 N at 1.22 Å
   N (0.764, 0.673, 0.075): 1 C at 1.22 Å, 2 Lu at 2.27–2.33 Å

b) R-3c, 166.6 Å³ per formula unit, relative energy 0.0 kcal/mol; a = 6.262 Å, c = 29.447 Å
   Lu (0.000, 0.000, 0.336): 6 N at 2.28–2.32 Å
   C (0.370, 0.037, 0.583): 2 N at 1.22 Å
   N (0.596, 0.591, 0.544): 1 C at 1.22 Å, 2 Lu at 2.28–2.32 Å